## Crystal structures (computed, machine-learned potential, ±3 kJ/mol per atom)

### LiNiPO4
Space group Pca2_1 (No. 29), 56 atoms in the conventional cell
Cell: a = 9.654 Å, b = 4.812 Å, c = 13.978 Å
Li ×4 at 0.0270 0.9393 0.5025
Li ×4 at 0.2283 0.5406 0.7505
Ni ×4 at 0.0300 0.0407 0.7527
Ni ×4 at 0.2315 0.5294 0.0008
P ×4 at 0.0237 0.4437 0.3765
P ×4 at 0.2135 0.0423 0.1272
O ×4 at 0.0018 0.8717 0.8783
O ×4 at 0.9606 0.5669 0.4683
O ×4 at 0.0416 0.4374 0.7851
O ×4 at 0.0581 0.9732 0.1270
O ×4 at 0.1791 0.5118 0.3752
O ×4 at 0.2237 0.9158 0.5357
O ×4 at 0.2801 0.9284 0.2190
O ×4 at 0.2376 0.3580 0.1269
Volume 81.2 Å³ per formula unit, formation energy -1507 kJ/mol

---

### LiNi2P2O9
Space group Pnma (No. 62), 56 atoms in the conventional cell
Cell: a = 13.407 Å, b = 5.962 Å, c = 7.396 Å
Li ×4 at 0.7765 0.2500 0.9505
Ni ×4 at 0.8805 0.2500 0.3473
Ni ×4 at 0.0000 0.0000 0.0000
P ×4 at 0.9412 0.7500 0.3586
P ×4 at 0.6984 0.2500 0.4185
O ×8 at 0.3610 0.5360 0.5564
O ×4 at 0.5049 0.7500 0.3125
O ×4 at 0.9687 0.2500 0.1440
O ×4 at 0.7560 0.2500 0.2332
O ×8 at 0.3647 0.9431 0.1482
O ×4 at 0.0009 0.2500 0.4678
O ×4 at 0.7078 0.7500 0.0437
Volume 147.8 Å³ per formula unit, formation energy -2447 kJ/mol

---

### Li2NiP2O8
Space group P2_1 (No. 4), 52 atoms in the conventional cell
Cell: a = 4.689 Å, b = 16.124 Å, c = 7.165 Å, β = 98.46 °
Li ×2 at 0.0994 0.5524 0.8668
Li ×2 at 0.4664 0.1193 0.3550
Li ×2 at 0.8760 0.8808 0.3330
Li ×2 at 0.6642 0.3221 0.9091
Ni ×2 at 0.0477 0.3662 0.2665
Ni ×2 at 0.4501 0.6336 0.2381
P ×2 at 0.8969 0.7047 0.9997
P ×2 at 0.4870 0.4570 0.0664
P ×2 at 0.6041 0.2920 0.5013
P ×2 at 0.9987 0.0421 0.5638
O ×2 at 0.1695 0.5651 0.6220
O ×2 at 0.2313 0.7028 0.0661
O ×2 at 0.3845 0.6982 0.4497
O ×2 at 0.3704 0.4282 0.2435
O ×2 at 0.8104 0.6386 0.8574
O ×2 at 0.2000 0.9227 0.9259
O ×2 at 0.8831 0.0744 0.7385
O ×2 at 0.1457 0.2946 0.0736
O ×2 at 0.3211 0.4300 0.8821
O ×2 at 0.7410 0.3424 0.6654
O ×2 at 0.2519 0.2032 0.8194
O ×2 at 0.0198 0.9449 0.5604
O ×2 at 0.2624 0.7988 0.6829
O ×2 at 0.2712 0.3102 0.4612
O ×2 at 0.3164 0.0719 0.5774
O ×2 at 0.4842 0.5542 0.0530
Volume 134.0 Å³ per formula unit, formation energy -2586 kJ/mol

---

### LiNiP4O12
Space group C2/c (No. 15), 72 atoms in the conventional cell
Cell: a = 7.931 Å, b = 10.828 Å, c = 9.300 Å, β = 90.31 °
Li ×4 at 0.5000 0.3319 0.7500
Ni ×4 at 0.5000 0.6145 0.7500
P ×8 at 0.5554 0.1763 0.0408
P ×8 at 0.7641 0.9573 0.9716
O ×8 at 0.5205 0.2203 0.8963
O ×8 at 0.6168 0.7371 0.6585
O ×8 at 0.8828 0.9823 0.8485
O ×8 at 0.1744 0.1252 0.9133
O ×8 at 0.2918 0.0813 0.4544
O ×8 at 0.5965 0.9059 0.8985
Volume 199.7 Å³ per formula unit, formation energy -3839 kJ/mol

---

### Li5Ni2P3O12
Space group P-1 (No. 2), 44 atoms in the conventional cell
Cell: a = 8.163 Å, b = 8.176 Å, c = 9.105 Å, α = 89.87 °, β = 63.47 °, γ = 60.11 °
Li ×2 at 0.9380 0.3339 0.1375
Li ×2 at 0.2130 0.7197 0.0987
Li ×2 at 0.6204 0.0707 0.0986
Li ×2 at 0.0871 0.7480 0.4004
Li ×2 at 0.3867 0.1214 0.4051
Ni ×2 at 0.3040 0.3475 0.0355
Ni ×2 at 0.2884 0.8493 0.5681
P ×2 at 0.4893 0.4564 0.2530
P ×2 at 0.8066 0.7476 0.2391
P ×2 at 0.2088 0.0455 0.2455
O ×2 at 0.6923 0.4476 0.1094
O ×2 at 0.3257 0.5056 0.1919
O ×2 at 0.9711 0.5281 0.1934
O ×2 at 0.7667 0.8001 0.0892
O ×2 at 0.3545 0.8446 0.1083
O ×2 at 0.3614 0.6164 0.4165
O ×2 at 0.9030 0.8572 0.2696
O ×2 at 0.5864 0.8244 0.4027
O ×2 at 0.3183 0.1597 0.1907
O ×2 at 0.9835 0.1521 0.2624
O ×2 at 0.1823 0.0248 0.4208
O ×2 at 0.5728 0.2489 0.2800
Volume 226.0 Å³ per formula unit, formation energy -5073 kJ/mol

---

### LiNiPO4
Space group R-3 (No. 148), 42 atoms in the conventional cell
Cell: a = 4.768 Å, c = 23.166 Å
Li ×6 at 0.6667 0.3333 0.1163
Ni ×6 at 0.6667 0.3333 0.9949
P ×6 at 0.0000 0.0000 0.9249
O ×6 at 0.0000 0.0000 0.8610
O ×18 at 0.6831 0.9813 0.9479
Volume 76.0 Å³ per formula unit, formation energy -1510 kJ/mol